# Relaxed crystal structures (calculated, machine-learned potential, ±5 kJ/mol per atom)

### Pm3Ge
Space group Pm-3m (No. 221), 4 atoms in the conventional cell
Cell: a = 4.674 Å
Pm ×3 at 0.0000 0.5000 0.5000
Ge ×1 at 0.0000 0.0000 0.0000
Volume 102.1 Å³ per formula unit, formation energy -174 kJ/mol

### EuCd2
Space group Imma (No. 74), 12 atoms in the conventional cell
Cell: a = 5.010 Å, b = 7.806 Å, c = 8.398 Å
Eu ×4 at 0.5000 0.7500 0.0449
Cd ×8 at 0.5000 0.4468 0.3354
Volume 82.1 Å³ per formula unit, formation energy -102 kJ/mol

### PbMn7O12
Space group Im-3 (No. 204), 40 atoms in the conventional cell
Cell: a = 7.385 Å
Mn ×6 at 0.5000 0.0000 0.5000
Mn ×8 at 0.7500 0.7500 0.2500
Pb ×2 at 0.5000 0.5000 0.5000
O ×24 at 0.6862 0.0000 0.1816
Volume 201.4 Å³ per formula unit, formation energy -3676 kJ/mol

---

# Relaxed crystal structures (±1.2 kcal/mol per atom)

### Cr2B3
Space group Cmcm (No. 63), 20 atoms in the conventional cell
Cell: a = 2.980 Å, b = 18.091 Å, c = 2.942 Å
Cr ×4; neighbours 12 B at 2.26–2.34 Å, 8 Cr at 2.79–3.00 Å
Cr ×4; neighbours 7 B at 2.13–2.27 Å, 10 Cr at 2.70–2.98 Å
B ×4; neighbours 3 B at 1.70–1.72 Å, 6 Cr at 2.27 Å
B ×4; neighbours 3 B at 1.72–1.76 Å, 6 Cr at 2.13–2.26 Å
B ×4; neighbours 2 B at 1.76 Å, 7 Cr at 2.17–2.34 Å
Volume 39.7 Å³ per formula unit, formation energy -45 kcal/mol

### Ba2MgCuO3
Space group Amm2 (No. 38), 14 atoms in the conventional cell
Cell: a = 4.024 Å, b = 3.906 Å, c = 16.699 Å
Ba ×2; neighbours 5 O at 2.60–2.81 Å
Ba ×2; neighbours 7 O at 2.70–2.81 Å
Mg ×2; neighbours 3 O at 2.01 Å
Cu ×2; neighbours 2 O at 1.84–1.85 Å
O ×2; neighbours 1 Cu at 1.84 Å, 2 Mg at 2.02 Å, 2 Ba at 2.77 Å
O ×2; neighbours 1 Mg at 2.01 Å, 5 Ba at 2.60–2.81 Å
O ×2; neighbours 1 Cu at 1.85 Å, 5 Ba at 2.70–2.81 Å
Volume 131.3 Å³ per formula unit, formation energy -343 kcal/mol

### BaH4P2O8
Space group P1 (No. 1), 30 atoms in the conventional cell
Cell: a = 7.135 Å, b = 7.381 Å, c = 7.892 Å, α = 101.91 °, β = 96.03 °, γ = 105.41 °
Ba ×1; neighbours 9 O at 2.57–3.13 Å
Ba ×1; neighbours 9 O at 2.67–3.24 Å
P ×1; neighbours 4 O at 1.49–1.62 Å
P ×1; neighbours 4 O at 1.49–1.60 Å
P ×1; neighbours 4 O at 1.48–1.61 Å
P ×1; neighbours 4 O at 1.48–1.62 Å
H ×1; neighbours 1 O at 1.00 Å
H ×1; neighbours 1 O at 0.98 Å
H ×1; neighbours 1 O at 1.01 Å
H ×1; neighbours 1 O at 1.00 Å
H ×1; neighbours 1 O at 1.01 Å
H ×1; neighbours 1 O at 0.99 Å
H ×1; neighbours 1 O at 0.97 Å
H ×1; neighbours 1 O at 0.98 Å
O ×1; neighbours 1 H at 0.97 Å, 1 P at 1.62 Å, 2 Ba at 2.98–3.13 Å
O ×1; neighbours 1 H at 0.98 Å, 1 P at 1.60 Å, 2 Ba at 2.94–3.24 Å
O ×1; neighbours 1 P at 1.49 Å, 2 Ba at 2.70–2.77 Å
O ×1; neighbours 1 P at 1.49 Å, 2 Ba at 2.64–2.76 Å
O ×1; neighbours 1 P at 1.50 Å, 1 Ba at 2.83 Å
O ×1; neighbours 1 H at 0.98 Å, 1 P at 1.58 Å, 1 Ba at 2.85 Å
O ×1; neighbours 1 H at 1.01 Å, 1 P at 1.57 Å, 1 Ba at 2.96 Å
O ×1; neighbours 1 P at 1.49 Å, 1 Ba at 2.87 Å
O ×1; neighbours 1 H at 1.00 Å, 1 P at 1.58 Å, 1 Ba at 2.89 Å
O ×1; neighbours 1 P at 1.50 Å, 1 Ba at 2.84 Å
O ×1; neighbours 1 P at 1.51 Å, 1 Ba at 2.70 Å
O ×1; neighbours 1 H at 1.01 Å, 1 P at 1.59 Å, 1 Ba at 2.77 Å
O ×1; neighbours 1 H at 0.99 Å, 1 P at 1.61 Å
O ×1; neighbours 1 H at 1.00 Å, 1 P at 1.62 Å
O ×1; neighbours 1 P at 1.48 Å, 1 Ba at 2.67 Å
O ×1; neighbours 1 P at 1.48 Å, 1 Ba at 2.57 Å
Volume 193.2 Å³ per formula unit, formation energy -745 kcal/mol

### KOs2O6
Space group R3m (No. 160), 54 atoms in the conventional cell
Cell: a = 7.128 Å, c = 17.473 Å
K ×3; neighbours 9 O at 2.81–3.48 Å
K ×3; neighbours 9 O at 2.80–3.49 Å
Os ×9; neighbours 6 O at 1.87–1.94 Å
Os ×3; neighbours 6 O at 1.90 Å
O ×9; neighbours 2 Os at 1.89 Å, 2 K at 3.26–3.49 Å
O ×9; neighbours 2 Os at 1.90–1.94 Å, 1 K at 2.80 Å
O ×9; neighbours 2 Os at 1.92 Å, 2 K at 2.81–3.10 Å
O ×9; neighbours 2 Os at 1.87–1.90 Å, 1 K at 3.48 Å
Volume 128.1 Å³ per formula unit, formation energy -242 kcal/mol